# Relaxed crystal structures (computed, machine-learned potential, ±0.7 kcal/mol per atom)

CaCrF5
Space group P2_1/c (No. 14), 28 atoms in the conventional cell
Cell: a = 5.428 Å, b = 10.065 Å, c = 7.476 Å, β = 109.76 °
Ca ×4 at 0.0305 0.0200 0.2548; neighbours 7 F at 2.20–2.50 Å
Cr ×4 at 0.6079 0.7539 0.4004; neighbours 6 F at 1.85–1.94 Å
F ×4 at 0.8924 0.8785 0.4447; neighbours 1 Cr at 1.93 Å, 2 Ca at 2.31–2.37 Å
F ×4 at 0.8540 0.6129 0.4949; neighbours 1 Cr at 1.91 Å, 2 Ca at 2.29–2.35 Å
F ×4 at 0.6168 0.3961 0.1912; neighbours 1 Cr at 1.85 Å, 1 Ca at 2.20 Å
F ×4 at 0.6714 0.1388 0.1385; neighbours 1 Cr at 1.85 Å, 1 Ca at 2.20 Å
F ×4 at 0.6383 0.7026 0.1589; neighbours 2 Cr at 1.93 Å, 1 Ca at 2.50 Å
Volume 96.1 Å³ per formula unit, formation energy -568 kcal/mol

CaCrF6
Space group P-1 (No. 2), 8 atoms in the conventional cell
Cell: a = 5.115 Å, b = 5.237 Å, c = 5.558 Å, α = 63.36 °, β = 63.09 °, γ = 60.95 °
Ca ×1 at 0.5000 0.5000 0.5000; neighbours 6 F at 2.23–2.27 Å
Cr ×1 at 0.0000 0.0000 0.0000; neighbours 6 F at 1.80–1.84 Å
F ×2 at 0.3487 0.7893 0.7773; neighbours 1 Cr at 1.80 Å, 1 Ca at 2.27 Å
F ×2 at 0.0899 0.3504 0.7749; neighbours 1 Cr at 1.84 Å, 1 Ca at 2.23 Å
F ×2 at 0.2193 0.9162 0.2206; neighbours 1 Cr at 1.80 Å, 1 Ca at 2.27 Å
Volume 111.0 Å³ per formula unit, formation energy -585 kcal/mol

LiCaCrF6
Space group P-31c (No. 163), 18 atoms in the conventional cell
Cell: a = 5.070 Å, c = 9.750 Å
Li ×2 at 0.3333 0.6667 0.2500; neighbours 6 F at 2.00 Å
Ca ×2 at 0.0000 0.0000 0.0000; neighbours 6 F at 2.27 Å
Cr ×2 at 0.6667 0.3333 0.2500; neighbours 6 F at 1.90 Å
F ×12 at 0.6515 0.6361 0.1407; neighbours 1 Cr at 1.90 Å, 1 Li at 2.00 Å, 1 Ca at 2.27 Å
Volume 108.5 Å³ per formula unit, formation energy -724 kcal/mol

CaCr6O4F4
Space group P1 (No. 1), 15 atoms in the conventional cell
Cell: a = 5.498 Å, b = 5.774 Å, c = 6.577 Å, α = 95.49 °, β = 91.78 °, γ = 96.37 °
Ca ×1 at 0.8024 0.0413 0.3415; neighbours 3 F at 2.20–2.28 Å, 2 O at 2.24–2.61 Å
Cr ×1 at 0.4735 0.9495 0.7743; neighbours 1 O at 1.92 Å, 1 F at 1.96 Å
Cr ×1 at 0.0115 0.9843 0.9240; neighbours 2 O at 1.95–2.05 Å
Cr ×1 at 0.7805 0.5028 0.1121; neighbours 3 O at 2.03–2.06 Å, 3 F at 2.05–2.38 Å
Cr ×1 at 0.7401 0.5127 0.6104; neighbours 3 O at 1.99–2.02 Å, 1 F at 2.05 Å
Cr ×1 at 0.2832 0.4979 0.3587; neighbours 3 O at 2.00–2.19 Å, 2 F at 2.07–2.35 Å
Cr ×1 at 0.2261 0.4727 0.8692; neighbours 3 O at 1.99–2.09 Å, 2 F at 2.01–2.35 Å
O ×1 at 0.5988 0.3569 0.3407; neighbours 3 Cr at 2.00–2.03 Å, 1 Ca at 2.24 Å
O ×1 at 0.9332 0.6468 0.8686; neighbours 4 Cr at 1.95–2.04 Å
O ×1 at 0.0637 0.2977 0.1037; neighbours 4 Cr at 2.05–2.19 Å, 1 Ca at 2.61 Å
O ×1 at 0.4176 0.6335 0.6478; neighbours 4 Cr at 1.92–2.07 Å
F ×1 at 0.0110 0.2984 0.5696; neighbours 3 Cr at 2.05–2.35 Å, 1 Ca at 2.20 Å
F ×1 at 0.5113 0.2827 0.8779; neighbours 3 Cr at 1.96–2.29 Å
F ×1 at 0.5586 0.7649 0.1477; neighbours 1 Cr at 2.05 Å, 1 Ca at 2.24 Å
F ×1 at 0.0287 0.7371 0.3737; neighbours 2 Cr at 2.07–2.38 Å, 1 Ca at 2.28 Å
Volume 206.4 Å³ per formula unit, formation energy -693 kcal/mol